## Relaxed crystal structures (calculated, machine-learned potential, ±0.05 eV per atom)

### AgMnP3O9
Space group P2_12_12_1 (No. 19), 224 atoms in the conventional cell
Cell: a = 14.501 Å, b = 14.511 Å, c = 14.567 Å
Mn ×4 at 0.6150 0.3659 0.8782; neighbours 6 O at 2.12–2.18 Å
Mn ×4 at 0.1252 0.6233 0.8737; neighbours 6 O at 2.12–2.19 Å
Mn ×4 at 0.1230 0.3709 0.6233; neighbours 6 O at 2.13–2.20 Å
Mn ×4 at 0.3674 0.1140 0.8715; neighbours 6 O at 2.11–2.19 Å
Ag ×4 at 0.4998 0.0101 0.0078; neighbours 6 O at 2.38–2.68 Å
Ag ×4 at 0.0073 0.9903 0.0008; neighbours 6 O at 2.36–2.64 Å
Ag ×4 at 0.7553 0.2546 0.7536; neighbours 6 O at 2.43–2.63 Å
Ag ×4 at 0.2576 0.2578 0.7509; neighbours 6 O at 2.39–2.62 Å
P ×4 at 0.9735 0.5211 0.7329; neighbours 4 O at 1.48–1.60 Å
P ×4 at 0.7759 0.5026 0.7790; neighbours 4 O at 1.48–1.60 Å
P ×4 at 0.7575 0.5241 0.9776; neighbours 4 O at 1.48–1.60 Å
P ×4 at 0.7709 0.7230 0.0162; neighbours 4 O at 1.48–1.60 Å
P ×4 at 0.9713 0.7317 0.0255; neighbours 4 O at 1.48–1.60 Å
P ×4 at 0.9960 0.7740 0.2216; neighbours 4 O at 1.48–1.60 Å
P ×4 at 0.9749 0.9730 0.2336; neighbours 4 O at 1.48–1.60 Å
P ×4 at 0.7761 0.9917 0.2761; neighbours 4 O at 1.48–1.60 Å
P ×4 at 0.7637 0.9766 0.4756; neighbours 4 O at 1.48–1.60 Å
P ×4 at 0.7307 0.7759 0.4920; neighbours 4 O at 1.48–1.60 Å
P ×4 at 0.5314 0.7554 0.4736; neighbours 4 O at 1.48–1.60 Å
P ×4 at 0.4833 0.7788 0.2777; neighbours 4 O at 1.48–1.60 Å
O ×4 at 0.0209 0.4706 0.6578; neighbours 1 P at 1.48 Å, 1 Mn at 2.13 Å, 1 Ag at 2.36 Å
O ×4 at 0.8754 0.4741 0.7431; neighbours 2 P at 1.59 Å
O ×4 at 0.9464 0.6209 0.6957; neighbours 2 P at 1.60 Å
O ×4 at 0.0203 0.5278 0.8232; neighbours 1 P at 1.48 Å, 1 Mn at 2.18 Å, 1 Ag at 2.54 Å
O ×4 at 0.7999 0.5426 0.8782; neighbours 2 P at 1.60 Å
O ×4 at 0.7233 0.4152 0.7868; neighbours 1 P at 1.48 Å, 1 Mn at 2.18 Å, 1 Ag at 2.43 Å
O ×4 at 0.7383 0.5796 0.7238; neighbours 1 P at 1.48 Å, 1 Mn at 2.13 Å, 1 Ag at 2.61 Å
O ×4 at 0.7245 0.6241 0.0069; neighbours 2 P at 1.59 Å
O ×4 at 0.6735 0.4661 0.9728; neighbours 1 P at 1.48 Å, 1 Mn at 2.18 Å, 1 Ag at 2.52 Å
O ×4 at 0.8354 0.4940 0.0366; neighbours 1 P at 1.49 Å, 1 Mn at 2.11 Å, 1 Ag at 2.47 Å
O ×4 at 0.7191 0.7706 0.0901; neighbours 1 P at 1.48 Å, 1 Mn at 2.12 Å, 1 Ag at 2.44 Å
O ×4 at 0.7788 0.7674 0.9247; neighbours 1 P at 1.48 Å, 1 Mn at 2.18 Å, 1 Ag at 2.62 Å
O ×4 at 0.8708 0.6977 0.0549; neighbours 2 P at 1.60 Å
O ×4 at 0.0215 0.7361 0.1223; neighbours 2 P at 1.59 Å
O ×4 at 0.0170 0.6584 0.9713; neighbours 1 P at 1.48 Å, 1 Mn at 2.18 Å, 1 Ag at 2.48 Å
O ×4 at 0.9655 0.8257 0.9851; neighbours 1 P at 1.49 Å, 1 Mn at 2.14 Å, 1 Ag at 2.48 Å
O ×4 at 0.9503 0.8714 0.1986; neighbours 2 P at 1.60 Å
O ×4 at 0.0853 0.7866 0.2703; neighbours 1 P at 1.49 Å, 1 Mn at 2.17 Å, 1 Ag at 2.39 Å
O ×4 at 0.9236 0.7159 0.2638; neighbours 1 P at 1.48 Å, 1 Mn at 2.12 Å, 1 Ag at 2.63 Å
O ×4 at 0.0175 0.9690 0.3261; neighbours 1 P at 1.48 Å, 1 Mn at 2.16 Å, 1 Ag at 2.68 Å
O ×4 at 0.0250 0.0213 0.1589; neighbours 1 P at 1.49 Å, 1 Mn at 2.16 Å, 1 Ag at 2.36 Å
O ×4 at 0.8754 0.0180 0.2384; neighbours 2 P at 1.59 Å
O ×4 at 0.7258 0.0806 0.2842; neighbours 1 P at 1.49 Å, 1 Mn at 2.13 Å, 1 Ag at 2.44 Å
O ×4 at 0.7350 0.9165 0.2207; neighbours 1 P at 1.48 Å, 1 Mn at 2.18 Å, 1 Ag at 2.53 Å
O ×4 at 0.7993 0.9504 0.3750; neighbours 2 P at 1.60 Å
O ×4 at 0.8395 0.0251 0.5243; neighbours 1 P at 1.48 Å, 1 Mn at 2.12 Å, 1 Ag at 2.40 Å
O ×4 at 0.6719 0.0211 0.4705; neighbours 1 P at 1.48 Å, 1 Mn at 2.20 Å, 1 Ag at 2.64 Å
O ×4 at 0.7563 0.8779 0.5222; neighbours 2 P at 1.59 Å
O ×4 at 0.6320 0.7897 0.4448; neighbours 2 P at 1.60 Å
O ×4 at 0.7227 0.7215 0.5778; neighbours 1 P at 1.48 Å, 1 Mn at 2.16 Å, 1 Ag at 2.57 Å
O ×4 at 0.7937 0.7445 0.4179; neighbours 1 P at 1.49 Å, 1 Mn at 2.16 Å, 1 Ag at 2.50 Å
O ×4 at 0.5373 0.6669 0.5246; neighbours 1 P at 1.49 Å, 1 Mn at 2.19 Å, 1 Ag at 2.38 Å
O ×4 at 0.4818 0.8338 0.5161; neighbours 1 P at 1.48 Å, 1 Mn at 2.13 Å, 1 Ag at 2.57 Å
O ×4 at 0.4889 0.7313 0.3759; neighbours 2 P at 1.59 Å
O ×4 at 0.5765 0.7859 0.2359; neighbours 1 P at 1.49 Å, 1 Mn at 2.19 Å, 1 Ag at 2.52 Å
O ×4 at 0.4096 0.7298 0.2267; neighbours 1 P at 1.48 Å, 1 Mn at 2.15 Å, 1 Ag at 2.46 Å
Volume 191.6 Å³ per formula unit, formation energy -31.42 eV per formula unit

### CsVHP3O10
Space group P1 (No. 1), 64 atoms in the conventional cell
Cell: a = 8.772 Å, b = 8.965 Å, c = 12.028 Å, α = 69.63 °, β = 90.00 °, γ = 90.00 °
Cs: neighbours 10 to 11 O at 3.04–4.06 Å
V: neighbours 6 O at 1.94–2.05 Å
P: neighbours 4 O at 1.49–1.62 Å
H: neighbours 1 O at 1.04 Å
O: neighbours 1 to 2 P at 1.49–1.62 Å, 0 to 1 H at 1.04 Å, 0 to 2 Cs at 3.04–4.06 Å, 0 to 1 V at 1.94–2.05 Å
Volume 221.7 Å³ per formula unit, formation energy -39.37 eV per formula unit